Relaxed crystal structure (calculated, ±0.03 eV per atom)

### HgN4Cl2O8
Space group Pc (No. 7), 60 atoms in the conventional cell
Cell: a = 8.667 Å, b = 9.668 Å, c = 13.633 Å, β = 112.10 °
Hg ×2 at 0.0761 0.9380 0.3984; neighbours 4 O at 2.02–2.74 Å, 2 Cl at 3.03–3.07 Å
Hg ×2 at 0.9221 0.4367 0.1026; neighbours 4 O at 2.02–2.72 Å, 2 Cl at 3.03–3.07 Å
N ×2 at 0.3489 0.1977 0.3199
N ×2 at 0.6522 0.7046 0.1823
N ×2 at 0.7258 0.0089 0.2860; neighbours 1 N at 1.10 Å
N ×2 at 0.2735 0.5026 0.2126; neighbours 1 N at 1.10 Å
N ×2 at 0.5549 0.7202 0.5152; neighbours 1 N at 1.10 Å
N ×2 at 0.4439 0.2160 0.9749; neighbours 1 N at 1.10 Å
N ×2 at 0.6072 0.0580 0.2381; neighbours 1 N at 1.10 Å
N ×2 at 0.3956 0.5485 0.2580; neighbours 1 N at 1.10 Å
Cl ×2 at 0.7451 0.3260 0.4599; neighbours 4 O at 1.41–1.57 Å, 1 Hg at 3.03 Å
Cl ×2 at 0.2538 0.8257 0.0419; neighbours 4 O at 1.41–1.57 Å, 1 Hg at 3.03 Å
Cl ×2 at 0.9738 0.1226 0.1201; neighbours 4 O at 1.41–1.54 Å, 1 Hg at 3.07 Å
Cl ×2 at 0.0266 0.6237 0.3806; neighbours 4 O at 1.41–1.54 Å, 1 Hg at 3.07 Å
O ×2 at 0.6279 0.4202 0.4731; neighbours 1 Cl at 1.42 Å
O ×2 at 0.3702 0.9214 0.0292; neighbours 1 Cl at 1.43 Å
O ×2 at 0.7235 0.1884 0.4864; neighbours 1 Cl at 1.41 Å
O ×2 at 0.2759 0.6889 0.0141; neighbours 1 Cl at 1.41 Å
O ×2 at 0.9191 0.3701 0.5446; neighbours 1 Cl at 1.57 Å, 1 Hg at 2.02 Å
O ×2 at 0.0793 0.8699 0.9579; neighbours 1 Cl at 1.57 Å, 1 Hg at 2.02 Å
O ×2 at 0.7580 0.3387 0.3600; neighbours 1 Cl at 1.41 Å
O ×2 at 0.2414 0.8362 0.1421; neighbours 1 Cl at 1.41 Å
O ×2 at 0.1173 0.1545 0.0964; neighbours 1 Cl at 1.43 Å, 1 Hg at 2.74 Å
O ×2 at 0.8841 0.6537 0.4058; neighbours 1 Cl at 1.43 Å, 1 Hg at 2.72 Å
O ×2 at 0.9384 0.2502 0.1757; neighbours 1 Cl at 1.54 Å, 1 Hg at 2.04 Å
O ×2 at 0.0587 0.7522 0.3243; neighbours 1 Cl at 1.54 Å, 1 Hg at 2.04 Å
O ×2 at 0.0039 0.0163 0.1963; neighbours 1 Cl at 1.41 Å, 1 Hg at 2.69 Å
O ×2 at 0.9959 0.5176 0.3042; neighbours 1 Cl at 1.41 Å, 1 Hg at 2.69 Å
O ×2 at 0.8330 0.0971 0.0269; neighbours 1 Cl at 1.41 Å
O ×2 at 0.1692 0.5993 0.4728; neighbours 1 Cl at 1.41 Å
Volume 264.6 Å³ per formula unit, formation energy 5.07 eV per formula unit